Relaxed crystal structures (computed, ±0.05 eV/atom)

Be3Ni
Space group I4/mmm (No. 139), 8 atoms in the conventional cell
Cell: a = 3.138 Å, c = 6.831 Å
Be ×4 at 0.5000 0.0000 0.7500; neighbours 8 Be at 2.22–2.32 Å, 4 Ni at 2.32 Å
Be ×2 at 0.5000 0.5000 0.0000; neighbours 4 Ni at 2.22 Å, 8 Be at 2.32 Å
Ni ×2 at 0.0000 0.0000 0.0000; neighbours 12 Be at 2.22–2.32 Å
Volume 33.6 Å³ per formula unit, formation energy -0.270 eV/atom
Same arrangement of atoms: PtHg3, NaEu3, MgIn3, IrCd3

---

Be2NiPd
Space group Fm-3m (No. 225), 16 atoms in the conventional cell
Cell: a = 5.418 Å
Be ×8 at 0.2500 0.2500 0.2500; neighbours 4 Pd at 2.35 Å, 4 Ni at 2.35 Å
Ni ×4 at 0.5000 0.5000 0.5000; neighbours 8 Be at 2.35 Å, 6 Pd at 2.71 Å
Pd ×4 at 0.5000 0.0000 0.5000; neighbours 8 Be at 2.35 Å, 6 Ni at 2.71 Å
Volume 39.8 Å³ per formula unit, formation energy -0.515 eV/atom
Same arrangement of atoms: MgDyAu2, CePmZn2, Li2MgPb, TcAuAl2

---

Be2NiPt
Space group Fm-3m (No. 225), 16 atoms in the conventional cell
Cell: a = 5.436 Å
Be ×8 at 0.7500 0.7500 0.2500; neighbours 4 Pt at 2.35 Å, 4 Ni at 2.35 Å
Ni ×4 at 0.0000 0.5000 0.5000; neighbours 8 Be at 2.35 Å, 6 Pt at 2.72 Å
Pt ×4 at 0.0000 0.0000 0.5000; neighbours 8 Be at 2.35 Å, 6 Ni at 2.72 Å
Volume 40.2 Å³ per formula unit, formation energy -0.645 eV/atom
Same arrangement of atoms: DyLuZn2, YLuIn2, NaEuTl2, NdHoTl2

---

Be2RhNi
Space group Fm-3m (No. 225), 16 atoms in the conventional cell
Cell: a = 5.361 Å
Be ×8 at 0.2500 0.7500 0.7500; neighbours 4 Ni at 2.32 Å, 4 Rh at 2.32 Å
Ni ×4 at 0.0000 0.0000 0.0000; neighbours 8 Be at 2.32 Å, 6 Rh at 2.68 Å
Rh ×4 at 0.5000 0.5000 0.5000; neighbours 8 Be at 2.32 Å, 6 Ni at 2.68 Å
Volume 38.5 Å³ per formula unit, formation energy -0.593 eV/atom
Same arrangement of atoms: YLuCd2, SmGdZn2, PuAu2Hg, Be2CoIr